# Crystal structures (computed, machine-learned potential, ±0.05 eV/atom)

Cu2Cr3TaS8
Space group P2/m (No. 10), 14 atoms in the conventional cell
Cell: a = 5.802 Å, b = 6.854 Å, c = 5.925 Å, β = 90.36 °
Ta ×1 at 0.5000 0.5000 0.5000; neighbours 6 S at 2.44 Å
Cr ×1 at 0.5000 0.0000 0.5000; neighbours 6 S at 2.38–2.40 Å
Cr ×2 at 0.5000 0.7480 0.0000; neighbours 6 S at 2.39–2.43 Å
Cu ×2 at 0.0000 0.7712 0.0000; neighbours 6 S at 2.44–2.57 Å
S ×4 at 0.7406 0.7535 0.6681; neighbours 2 Cr at 2.40–2.42 Å, 1 Ta at 2.44 Å, 1 Cu at 2.47 Å
S ×2 at 0.7291 0.0000 0.1683; neighbours 3 Cr at 2.38 Å, 2 Cu at 2.44 Å
S ×2 at 0.7470 0.5000 0.1664; neighbours 2 Cr at 2.43 Å, 1 Ta at 2.45 Å, 2 Cu at 2.57 Å
Volume 235.6 Å³ per formula unit, formation energy -0.822 eV/atom

Sc2TcPd
Space group Fm-3m (No. 225), 16 atoms in the conventional cell
Cell: a = 6.466 Å
Sc ×8 at 0.7500 0.7500 0.7500; neighbours 4 Tc at 2.80 Å, 4 Pd at 2.80 Å, 6 Sc at 3.23 Å
Tc ×4 at 0.5000 0.0000 0.0000; neighbours 8 Sc at 2.80 Å, 6 Pd at 3.23 Å
Pd ×4 at 0.0000 0.0000 0.0000; neighbours 8 Sc at 2.80 Å, 6 Tc at 3.23 Å
Volume 67.6 Å³ per formula unit, formation energy -0.540 eV/atom
Same arrangement of atoms: VRu2Ge, Sc2AgAu, Hf2ReNi, Nb2TcCo

Mn2TiO4
Space group P1 (No. 1), 70 atoms in the conventional cell
Cell: a = 6.064 Å, b = 6.134 Å, c = 25.216 Å, α = 89.26 °, β = 83.22 °, γ = 60.55 °
Ti: neighbours 4 to 6 O at 1.79–2.29 Å
Mn: neighbours 4 to 6 O at 1.96–2.28 Å
O: neighbours 0 to 3 Ti at 1.79–2.29 Å, 1 to 4 Mn at 1.96–2.28 Å
Volume 81.0 Å³ per formula unit, formation energy -2.588 eV/atom

SmPdSi
Space group Pnma (No. 62), 36 atoms in the conventional cell
Cell: a = 21.235 Å, b = 4.351 Å, c = 7.431 Å
Sm ×4 at 0.3329 0.2500 0.2070; neighbours 6 Pd at 2.96–3.10 Å, 6 Si at 3.12–3.24 Å, 8 Sm at 3.60–4.90 Å
Sm ×4 at 0.1664 0.2500 0.2981; neighbours 6 Si at 2.97–3.12 Å, 6 Pd at 3.13–3.21 Å, 8 Sm at 3.57–4.90 Å
Sm ×4 at 0.0014 0.2500 0.2089; neighbours 6 Pd at 2.92–3.13 Å, 6 Si at 3.03–3.23 Å, 8 Sm at 3.57–4.84 Å
Si ×4 at 0.0686 0.2500 0.5904; neighbours 4 Pd at 2.51–2.81 Å, 6 Sm at 3.00–3.17 Å
Si ×4 at 0.2722 0.2500 0.5886; neighbours 3 Pd at 2.52–2.57 Å, 1 Si at 2.60 Å, 6 Sm at 2.98–3.24 Å
Si ×4 at 0.3945 0.2500 0.5886; neighbours 3 Pd at 2.52–2.60 Å, 1 Si at 2.60 Å, 6 Sm at 2.97–3.23 Å
Pd ×4 at 0.2366 0.2500 0.9191; neighbours 3 Si at 2.52–2.57 Å, 6 Sm at 2.96–3.19 Å, 1 Pd at 3.02 Å
Pd ×4 at 0.4365 0.2500 0.9177; neighbours 4 Si at 2.53–2.81 Å, 6 Sm at 2.98–3.21 Å
Pd ×4 at 0.0946 0.2500 0.9204; neighbours 3 Si at 2.51 Å, 6 Sm at 2.92–3.19 Å, 1 Pd at 3.02 Å
Volume 57.2 Å³ per formula unit, formation energy -1.007 eV/atom

SmAs3
Space group C2 (No. 5), 8 atoms in the conventional cell
Cell: a = 10.247 Å, b = 4.233 Å, c = 4.039 Å, β = 104.61 °
Sm ×2 at 0.0000 0.9978 0.5000; neighbours 12 As at 2.93–3.32 Å, 4 Sm at 4.04–4.23 Å
As ×4 at 0.7485 0.0015 0.8219; neighbours 3 As at 2.56–2.82 Å, 4 Sm at 3.17–3.32 Å
As ×2 at 0.5000 0.9980 0.0000; neighbours 2 As at 2.82 Å, 4 Sm at 2.93 Å
Volume 84.8 Å³ per formula unit, formation energy -0.659 eV/atom

Li2MnVP2O8F2
Space group P-1 (No. 2), 16 atoms in the conventional cell
Cell: a = 5.145 Å, b = 5.205 Å, c = 7.269 Å, α = 109.69 °, β = 105.00 °, γ = 98.09 °
Li ×2 at 0.0852 0.4331 0.8129; neighbours 1 F at 1.85 Å, 4 O at 2.02–2.19 Å
Mn ×1 at 0.5000 0.5000 0.5000; neighbours 4 O at 1.91 Å, 2 F at 2.11 Å
V ×1 at 0.0000 0.0000 0.0000; neighbours 2 F at 1.93 Å, 4 O at 1.94–2.03 Å
P ×2 at 0.4495 0.1261 0.7634; neighbours 4 O at 1.52–1.54 Å
O ×2 at 0.2922 0.1658 0.9198; neighbours 1 P at 1.53 Å, 1 V at 1.94 Å, 1 Li at 2.10 Å
O ×2 at 0.3650 0.8229 0.6082; neighbours 1 P at 1.52 Å, 1 Mn at 1.91 Å
O ×2 at 0.3557 0.3273 0.6598; neighbours 1 P at 1.54 Å, 1 Mn at 1.92 Å, 1 Li at 2.02 Å
O ×2 at 0.2349 0.7757 0.1198; neighbours 1 P at 1.54 Å, 1 V at 2.03 Å, 2 Li at 2.10–2.19 Å
F ×2 at 0.1153 0.3252 0.2566; neighbours 1 Li at 1.85 Å, 1 V at 1.93 Å, 1 Mn at 2.11 Å
Volume 171.4 Å³ per formula unit, formation energy -2.671 eV/atom